## Lowest-energy products of mixtures of solids, 0 K (calculated)

TbI3 + Ga: no products of lower energy found

LiCl + Lu: no products of lower energy found

CaS + CuS: no products of lower energy found

RhBr3 + LuBr3: no products of lower energy found

---

ReS2 + HfS2: no products of lower energy found
4 BiF3 + 3 Zr -> 4 Bi + 3 ZrF4   −21.76 ± 0.4 eV
WCl6 + 3 Ca -> W + 3 CaCl2   −18.55 ± 0.2 eV
Gd2S3 + Ru: no products of lower energy found
PrN + LaN: no products of lower energy found
PtI4 + NaI: no products of lower energy found

---

RhI3 + Er ⟶ Rh + ErI3
Formation energies (eV): RhI3 -1.33; Er 0.00; Rh 0.00; ErI3 -6.02.
ΔE = 1×(0.00) + 1×(-6.02) − 1×(-1.33) − 1×(0.00) = -4.69 ± 0.1 eV

3 SiO2 + 4 Y ⟶ 3 Si + 2 Y2O3
Formation energies (eV): SiO2 -9.554970; Y 0.000000; Si 0.000000; Y2O3 -19.940000.
ΔE = 3×(0.000000) + 2×(-19.940000) − 3×(-9.554970) − 4×(0.000000) ≈ -11.22 ± 0.3 eV

InBr3 + BaBr2: no products of lower energy found

SnO2 + Fe2O3: no products of lower energy found

Lu2Te3 + 2 Tl2Te3 ⟶ 3 Te + 2 TlTe + 2 LuTlTe2
Formation energies (eV): Lu2Te3 -7.888; Tl2Te3 -0.842; Te 0.000; TlTe -0.424; LuTlTe2 -4.550.
ΔE = 3×(0.000) + 2×(-0.424) + 2×(-4.550) − 1×(-7.888) − 2×(-0.842) ≈ -0.38 ± 0.6 eV

RuBr3 + Ga ⟶ Ru + GaBr3
Formation energies (eV): RuBr3 -1.43; Ga 0.00; Ru 0.00; GaBr3 -3.87.
ΔE = 1×(0.00) + 1×(-3.87) − 1×(-1.43) − 1×(0.00) = -2.44 ± 0.1 eV

---

Tm2S3 + BaS = BaTm2S4
Formation energies (kJ/mol): Tm2S3 -1140.91; BaS -473.41; BaTm2S4 -1676.80.
ΔE = 1×(-1676.80) − 1×(-1140.91) − 1×(-473.41) ≈ -62 ± 15 kJ/mol

HgI2 + Ir: no products of lower energy found

As2O3 + RuO2: no products of lower energy found

SmN + U: no products of lower energy found

ZrF4 + VF5: no products of lower energy found

Er2Te3 + Li2Te: no products of lower energy found

Nd2S3 + ZnS: no products of lower energy found

Cr2O3 + Pt: no products of lower energy found